Crystal structure (computed, ±0.03 eV per atom)

### Ba4Zr3TiO12
Space group Amm2 (No. 38), 40 atoms in the conventional cell
Cell: a = 16.435 Å, b = 5.879 Å, c = 5.899 Å
Ba ×4 at 0.6189 0.0000 0.9899; neighbours 12 O at 2.82–3.08 Å
Ba ×4 at 0.1274 0.0000 0.0002; neighbours 12 O at 2.94–2.96 Å
Zr ×4 at 0.2549 0.0000 0.4993; neighbours 6 O at 2.07–2.11 Å
Zr ×2 at 0.0000 0.0000 0.5006; neighbours 6 O at 2.08–2.10 Å
Ti ×2 at 0.5000 0.0000 0.4645; neighbours 6 O at 1.84–2.34 Å
O ×4 at 0.5000 0.7619 0.2624; neighbours 2 Ti at 1.84–2.34 Å, 4 Ba at 2.83–2.89 Å
O ×8 at 0.2544 0.7502 0.2508; neighbours 2 Zr at 2.07 Å, 4 Ba at 2.91–2.98 Å
O ×4 at 0.0000 0.7500 0.2507; neighbours 2 Zr at 2.08 Å, 4 Ba at 2.95 Å
O ×4 at 0.6170 0.0000 0.5115; neighbours 1 Ti at 1.94 Å, 1 Zr at 2.11 Å, 4 Ba at 2.82–3.08 Å
O ×4 at 0.1276 0.0000 0.5016; neighbours 2 Zr at 2.09 Å, 4 Ba at 2.94–2.96 Å
Volume 285.0 Å³ per formula unit, formation energy -72.37 eV per formula unit


Crystal structures (±0.07 eV/atom)

### PbH3N3S2
Space group P2_1/c (No. 14), 36 atoms in the conventional cell
Cell: a = 6.030 Å, b = 15.870 Å, c = 5.633 Å, β = 94.36 °
H ×4 at 0.8139 0.7246 0.9340; neighbours 1 N at 1.02 Å
H ×4 at 0.8029 0.6557 0.1477; neighbours 1 N at 1.02 Å
H ×4 at 0.0391 0.6702 0.0203; neighbours 1 N at 1.02 Å
Pb ×4 at 0.7826 0.5566 0.6934; neighbours 3 N at 2.29–3.00 Å, 1 S at 2.71 Å
S ×4 at 0.3528 0.5538 0.8022; neighbours 1 N at 1.71 Å, 1 Pb at 2.71 Å
S ×4 at 0.3792 0.6785 0.4462; neighbours 2 N at 1.52–1.57 Å
N ×4 at 0.2315 0.6289 0.6180; neighbours 2 S at 1.57–1.71 Å, 1 Pb at 3.00 Å
N ×4 at 0.6270 0.6605 0.4529; neighbours 1 S at 1.52 Å, 1 Pb at 2.29 Å
N ×4 at 0.8711 0.6668 0.9900; neighbours 3 H at 1.02 Å, 1 Pb at 2.45 Å
Volume 134.4 Å³ per formula unit, formation energy 0.071 eV/atom

### TbDy3Fe4Co4
Space group Cm (No. 8), 24 atoms in the conventional cell
Cell: a = 8.757 Å, b = 5.255 Å, c = 8.757 Å, β = 108.94 °
Tb ×2 at 0.0003 0.5000 0.4995; neighbours 6 Fe at 2.97–3.05 Å, 6 Co at 2.97–3.00 Å, 4 Dy at 3.10–3.18 Å
Dy ×2 at 0.3747 0.5000 0.6257; neighbours 6 Fe at 2.96–3.05 Å, 6 Co at 2.97–3.01 Å, 1 Dy at 3.10 Å, 3 Tb at 3.10–3.18 Å
Dy ×2 at 0.8745 0.5000 0.1250; neighbours 6 Fe at 2.96–3.05 Å, 6 Co at 2.97–3.00 Å, 3 Dy at 3.10–3.18 Å, 1 Tb at 3.10 Å
Dy ×2 at 0.5003 0.5000 0.9997; neighbours 6 Fe at 2.96–3.05 Å, 6 Co at 2.97–3.00 Å, 4 Dy at 3.10–3.18 Å
Fe ×2 at 0.6874 0.5000 0.5626; neighbours 2 Fe at 2.55 Å, 4 Co at 2.55 Å, 3 Dy at 2.96–3.05 Å, 3 Tb at 2.97–3.05 Å
Fe ×2 at 0.1874 0.5000 0.0625; neighbours 2 Fe at 2.54 Å, 4 Co at 2.55 Å, 6 Dy at 2.96–3.05 Å
Fe ×2 at 0.9375 0.5000 0.8128; neighbours 2 Fe at 2.54 Å, 4 Co at 2.55 Å, 5 Dy at 2.96–3.05 Å, 1 Tb at 2.97 Å
Fe ×2 at 0.4373 0.5000 0.3122; neighbours 2 Fe at 2.54 Å, 4 Co at 2.55 Å, 4 Dy at 2.96–3.05 Å, 2 Tb at 3.05 Å
Co ×4 at 0.1876 0.7503 0.8129; neighbours 4 Fe at 2.55 Å, 2 Co at 2.62 Å, 5 Dy at 2.97–3.00 Å, 1 Tb at 3.00 Å
Co ×4 at 0.1873 0.2499 0.3121; neighbours 4 Fe at 2.55 Å, 2 Co at 2.63 Å, 4 Dy at 2.97–3.01 Å, 2 Tb at 2.97–3.00 Å
Volume 190.6 Å³ per formula unit, formation energy -0.157 eV/atom

### BaGeS6O21
Space group P2_12_12_1 (No. 19), 116 atoms in the conventional cell
Cell: a = 7.510 Å, b = 12.892 Å, c = 16.848 Å
Ba ×4 at 0.7500 0.0134 0.4792; neighbours 11 O at 2.74–3.37 Å
Ge ×4 at 0.7546 0.2667 0.2316; neighbours 6 O at 1.85–1.88 Å
S ×4 at 0.7453 0.4360 0.1050; neighbours 4 O at 1.41–1.61 Å
S ×4 at 0.7705 0.0328 0.2485; neighbours 4 O at 1.41–1.62 Å
S ×4 at 0.5346 0.2580 0.0803; neighbours 4 O at 1.41–1.63 Å
S ×4 at 0.9800 0.2792 0.3823; neighbours 4 O at 1.41–1.61 Å
S ×4 at 0.6104 0.3143 0.3974; neighbours 4 O at 1.41–1.63 Å
S ×4 at 0.0376 0.1215 0.1531; neighbours 4 O at 1.41–1.62 Å
O ×4 at 0.7744 0.9642 0.3143; neighbours 1 S at 1.42 Å, 1 Ba at 2.86 Å
O ×4 at 0.7130 0.1384 0.2777; neighbours 1 S at 1.51 Å, 1 Ge at 1.85 Å
O ×4 at 0.5525 0.2510 0.1688; neighbours 1 S at 1.50 Å, 1 Ge at 1.86 Å
O ×4 at 0.7887 0.3970 0.1871; neighbours 1 S at 1.51 Å, 1 Ge at 1.86 Å
O ×4 at 0.9563 0.2935 0.2942; neighbours 1 S at 1.51 Å, 1 Ge at 1.88 Å
O ×4 at 0.9793 0.0526 0.2294; neighbours 2 S at 1.62 Å
O ×4 at 0.1314 0.3351 0.4080; neighbours 1 S at 1.41 Å, 1 Ba at 2.87 Å
O ×4 at 0.7028 0.3311 0.0564; neighbours 2 S at 1.61 Å
O ×4 at 0.9595 0.1741 0.4053; neighbours 1 S at 1.42 Å, 1 Ba at 2.88 Å
O ×4 at 0.3773 0.3125 0.0598; neighbours 1 S at 1.42 Å, 1 Ba at 2.84 Å
O ×4 at 0.9030 0.2085 0.1541; neighbours 1 S at 1.51 Å, 1 Ge at 1.87 Å
O ×4 at 0.5728 0.1632 0.0417; neighbours 1 S at 1.41 Å, 1 Ba at 2.84 Å
O ×4 at 0.6071 0.3249 0.3086; neighbours 1 S at 1.50 Å, 1 Ge at 1.86 Å
O ×4 at 0.8155 0.3441 0.4188; neighbours 2 S at 1.61 Å
O ×4 at 0.9001 0.4747 0.0680; neighbours 1 S at 1.41 Å, 1 Ba at 2.79 Å
O ×4 at 0.5882 0.4975 0.1053; neighbours 1 S at 1.42 Å, 1 Ba at 2.92 Å
O ×4 at 0.5142 0.3965 0.4321; neighbours 1 S at 1.41 Å, 1 Ba at 2.74 Å
O ×4 at 0.5802 0.2112 0.4236; neighbours 1 S at 1.42 Å, 1 Ba at 3.00 Å
O ×4 at 0.0079 0.0606 0.0838; neighbours 1 S at 1.42 Å, 1 Ba at 2.79 Å
O ×4 at 0.6851 0.0050 0.1769; neighbours 1 S at 1.41 Å, 1 Ba at 3.37 Å
O ×4 at 0.2118 0.1533 0.1718; neighbours 1 S at 1.41 Å
Volume 407.8 Å³ per formula unit, formation energy -1.647 eV/atom

### FeTiSbO6
Space group P4_2nm (No. 102), 18 atoms in the conventional cell
Cell: a = 4.607 Å, c = 9.066 Å
Ti ×2 at 0.5000 0.5000 0.4972; neighbours 6 O at 1.93–1.98 Å
Fe ×2 at 0.5000 0.5000 0.1672; neighbours 6 O at 2.01 Å
Sb ×2 at 0.5000 0.5000 0.8336; neighbours 6 O at 1.97 Å
O ×4 at 0.1922 0.8078 0.1658; neighbours 1 Sb at 1.97 Å, 1 Ti at 1.98 Å, 1 Fe at 2.01 Å
O ×4 at 0.1981 0.8019 0.4973; neighbours 1 Sb at 1.97 Å, 1 Ti at 1.97 Å, 1 Fe at 2.01 Å
O ×4 at 0.1962 0.8038 0.8380; neighbours 1 Ti at 1.93 Å, 1 Sb at 1.98 Å, 1 Fe at 2.01 Å
Volume 96.2 Å³ per formula unit, formation energy -2.215 eV/atom
Same arrangement of atoms: CrTiSbO6, AlTiTaO6, GaTiTaO6, FeTiTaO6

### Li2CoCO4
Space group P2_1/c (No. 14), 32 atoms in the conventional cell
Cell: a = 6.726 Å, b = 4.941 Å, c = 10.396 Å, β = 96.46 °
Li ×4 at 0.6188 0.1570 0.2855; neighbours 4 O at 1.85–2.04 Å
Li ×4 at 0.7263 0.3095 0.0692; neighbours 4 O at 1.84–2.06 Å
Co ×4 at 0.0041 0.3486 0.3441; neighbours 4 O at 1.86–2.16 Å
C ×4 at 0.6917 0.6949 0.4334; neighbours 3 O at 1.28–1.30 Å
O ×4 at 0.5491 0.8125 0.3627; neighbours 1 C at 1.28 Å, 3 Li at 1.96–2.06 Å
O ×4 at 0.7242 0.4386 0.4193; neighbours 1 C at 1.30 Å, 2 Li at 1.98–2.04 Å, 1 Co at 2.16 Å
O ×4 at 0.8014 0.6684 0.0186; neighbours 1 C at 1.28 Å, 1 Li at 1.93 Å, 1 Co at 2.03 Å
O ×4 at 0.8575 0.1442 0.2128; neighbours 2 Li at 1.84 Å, 2 Co at 1.86–1.88 Å
Volume 85.8 Å³ per formula unit, formation energy -1.794 eV/atom

### Na4NpH7O9
Space group P-1 (No. 2), 42 atoms in the conventional cell
Cell: a = 5.921 Å, b = 8.043 Å, c = 10.843 Å, α = 104.22 °, β = 101.14 °, γ = 106.84 °
Na ×2 at 0.7884 0.5331 0.5841; neighbours 6 O at 2.33–2.51 Å
Na ×2 at 0.9461 0.6581 0.9245; neighbours 6 O at 2.32–2.51 Å
Na ×2 at 0.4750 0.2805 0.9070; neighbours 6 O at 2.31–2.50 Å
Na ×2 at 0.3900 0.1457 0.5766; neighbours 6 O at 2.31–2.91 Å
Np ×2 at 0.3646 0.5862 0.7515; neighbours 6 O at 1.89–2.36 Å
H ×2 at 0.5933 0.8294 0.6281; neighbours 1 O at 0.97 Å
H ×2 at 0.0713 0.3532 0.8551; neighbours 1 O at 0.96 Å
H ×2 at 0.8509 0.1829 0.6197; neighbours 1 O at 0.97 Å
H ×2 at 0.7521 0.1131 0.7882; neighbours 1 O at 1.01 Å
H ×2 at 0.7073 0.0120 0.8932; neighbours 1 O at 0.97 Å
H ×2 at 0.1721 0.9318 0.7343; neighbours 1 O at 0.97 Å
H ×2 at 0.0133 0.0454 0.6913; neighbours 1 O at 0.99 Å
O ×2 at 0.1464 0.7188 0.7604; neighbours 1 Np at 1.90 Å, 2 Na at 2.36–2.39 Å
O ×2 at 0.6117 0.7736 0.8973; neighbours 1 Np at 1.89 Å, 2 Na at 2.39–2.42 Å
O ×2 at 0.5777 0.4469 0.7474; neighbours 1 Np at 1.92 Å, 4 Na at 2.44–2.50 Å
O ×2 at 0.1198 0.3963 0.6067; neighbours 1 Np at 1.89 Å, 3 Na at 2.39–2.91 Å
O ×2 at 0.5175 0.6971 0.5964; neighbours 1 H at 0.97 Å, 1 Np at 2.30 Å, 3 Na at 2.33–2.56 Å
O ×2 at 0.2091 0.4639 0.9070; neighbours 1 H at 0.96 Å, 1 Np at 2.36 Å, 4 Na at 2.45–2.51 Å
O ×2 at 0.7495 0.0774 0.6363; neighbours 1 H at 0.97 Å, 2 Na at 2.36 Å
O ×2 at 0.7546 0.1337 0.8841; neighbours 2 H at 0.97–1.01 Å, 2 Na at 2.31 Å
O ×2 at 0.1849 0.0496 0.7218; neighbours 2 H at 0.97–0.99 Å, 2 Na at 2.31–2.33 Å
Volume 229.6 Å³ per formula unit, formation energy -1.740 eV/atom

### BaH2
Space group P6_3/mmc (No. 194), 6 atoms in the conventional cell
Cell: a = 4.397 Å, c = 5.905 Å
Ba ×2 at 0.6667 0.3333 0.7500; neighbours 11 H at 2.54–2.95 Å
H ×2 at 0.3333 0.6667 0.7500; neighbours 5 Ba at 2.54–2.95 Å
H ×2 at 0.0000 0.0000 0.5000; neighbours 6 Ba at 2.94 Å
Volume 49.4 Å³ per formula unit, formation energy -0.594 eV/atom
Same arrangement of atoms: SrH2, Na2S, Rb2S, YbH2

### MoReN3
Space group P-1 (No. 2), 20 atoms in the conventional cell
Cell: a = 5.754 Å, b = 7.808 Å, c = 8.202 Å, α = 116.69 °, β = 107.24 °, γ = 90.02 °
Re ×2 at 0.1056 0.3427 0.9520; neighbours 5 N at 1.77–2.08 Å, 1 Re at 2.64 Å, 1 Mo at 2.71 Å
Re ×2 at 0.6101 0.6663 0.6232; neighbours 3 N at 1.76–1.95 Å, 1 Re at 2.49 Å, 1 Mo at 2.80 Å
Mo ×2 at 0.2839 0.0781 0.5081; neighbours 5 N at 1.79–2.21 Å, 3 Mo at 2.75–2.84 Å, 1 Re at 2.80 Å
Mo ×2 at 0.0782 0.7012 0.4121; neighbours 5 N at 1.88–2.40 Å, 1 Re at 2.71 Å, 2 Mo at 2.75–2.84 Å
N ×2 at 0.4145 0.8377 0.5447; neighbours 3 Mo at 1.94–2.13 Å, 1 Re at 1.95 Å
N ×2 at 0.7148 0.7689 0.2508; neighbours 2 Mo at 1.79–2.32 Å, 1 Re at 2.08 Å
N ×2 at 0.9043 0.7132 0.5771; neighbours 2 Mo at 1.88–2.21 Å, 1 Re at 1.91 Å
N ×2 at 0.6369 0.7007 0.8561; neighbours 2 Re at 1.76–1.97 Å
N ×2 at 0.1209 0.8591 0.2278; neighbours 1 Re at 1.77 Å, 2 Mo at 2.07–2.40 Å
N ×2 at 0.0486 0.5275 0.8441; neighbours 1 Mo at 1.96 Å, 2 Re at 1.99 Å
Volume 77.6 Å³ per formula unit, formation energy 0.435 eV/atom